## Relaxed crystal structures (computed, ±1.2 kcal/mol per atom)

KBaTbBiO6
Space group F-43m (No. 216), 40 atoms in the conventional cell
Cell: a = 8.415 Å
K ×4 at 0.7500 0.7500 0.2500; neighbours 12 O at 2.98 Å
Ba ×4 at 0.7500 0.7500 0.7500; neighbours 12 O at 2.98 Å
Tb ×4 at 0.0000 0.5000 0.5000; neighbours 6 O at 2.13 Å
Bi ×4 at 0.5000 0.0000 0.0000; neighbours 6 O at 2.08 Å
O ×24 at 0.2467 0.0000 0.5000; neighbours 1 Bi at 2.08 Å, 1 Tb at 2.13 Å, 2 Ba at 2.98 Å, 2 K at 2.98 Å
Volume 149.0 Å³ per formula unit, formation energy -541 kcal/mol
Same arrangement of atoms: SrSmEuNbO6, SrNiPrGdO6, LiBaLaTeO6, SrMgNdWO6

KBaBiWO6
Space group P-1 (No. 2), 40 atoms in the conventional cell
Cell: a = 8.442 Å, b = 8.509 Å, c = 8.586 Å, α = 90.04 °, β = 90.94 °, γ = 90.81 °
K ×2 at 0.5039 0.5015 0.2646; neighbours 12 O at 2.63–3.36 Å
K ×2 at 0.0071 0.9891 0.2288; neighbours 11 O at 2.65–3.52 Å
Ba ×2 at 0.0034 0.4976 0.7632; neighbours 11 O at 2.73–3.55 Å
Ba ×2 at 0.5100 0.9903 0.2567; neighbours 12 O at 2.69–3.61 Å
Bi ×2 at 0.7366 0.2633 0.5168; neighbours 6 O at 2.09–2.77 Å
Bi ×2 at 0.2725 0.2627 0.0134; neighbours 6 O at 2.09–2.81 Å
W ×2 at 0.2575 0.7472 1.0000; neighbours 6 O at 1.81–2.09 Å
W ×2 at 0.7540 0.7550 0.5175; neighbours 6 O at 1.81–2.09 Å
O ×2 at 0.2922 0.7278 0.7936; neighbours 1 W at 1.81 Å, 2 K at 2.67–3.52 Å, 1 Bi at 2.67 Å, 2 Ba at 2.94–3.11 Å
O ×2 at 0.6794 0.7581 0.7485; neighbours 1 Bi at 2.09 Å, 1 W at 2.09 Å, 2 K at 2.68–3.39 Å, 2 Ba at 2.69–3.55 Å
O ×2 at 0.2092 0.2539 0.6909; neighbours 1 W at 1.82 Å, 2 Ba at 2.80–3.20 Å, 1 Bi at 2.81 Å, 2 K at 2.83–3.19 Å
O ×2 at 0.7730 0.2513 0.7593; neighbours 1 W at 2.09 Å, 1 Bi at 2.10 Å, 2 K at 2.78–3.17 Å, 2 Ba at 2.84–3.13 Å
O ×2 at 0.4852 0.7256 0.0552; neighbours 1 W at 1.98 Å, 1 Bi at 2.14 Å, 2 K at 2.63–3.36 Å, 2 Ba at 2.84–3.61 Å
O ×2 at 0.5101 0.7429 0.4726; neighbours 1 Bi at 2.09 Å, 1 W at 2.09 Å, 2 K at 2.72–3.07 Å, 2 Ba at 2.81–3.26 Å
O ×2 at 0.2863 0.9618 0.0082; neighbours 1 W at 1.84 Å, 1 Bi at 2.57 Å, 2 Ba at 2.83–2.90 Å, 2 K at 3.06–3.21 Å
O ×2 at 0.2811 0.0271 0.4799; neighbours 1 W at 1.88 Å, 1 Bi at 2.47 Å, 2 Ba at 2.76–2.85 Å, 2 K at 3.15–3.52 Å
O ×2 at 0.0386 0.7432 0.9839; neighbours 1 W at 1.85 Å, 1 Bi at 2.63 Å, 2 Ba at 2.83–3.01 Å, 2 K at 2.95–2.98 Å
O ×2 at 0.9566 0.7614 0.5884; neighbours 1 W at 1.81 Å, 1 K at 2.65 Å, 1 Ba at 2.73 Å, 1 Bi at 2.77 Å
O ×2 at 0.2356 0.5103 0.0245; neighbours 1 W at 2.03 Å, 1 Bi at 2.14 Å, 2 Ba at 2.74–2.96 Å, 2 K at 3.04–3.35 Å
O ×2 at 0.2481 0.4744 0.4651; neighbours 1 W at 1.96 Å, 1 Bi at 2.24 Å, 2 K at 2.79–3.10 Å, 2 Ba at 2.88–3.32 Å
Volume 154.2 Å³ per formula unit, formation energy -518 kcal/mol

K4Ba2SnBi4
Space group Cm (No. 8), 44 atoms in the conventional cell
Cell: a = 19.462 Å, b = 11.325 Å, c = 8.312 Å, β = 91.27 °
K ×4 at 0.7385 0.2162 0.6280; neighbours 6 Bi at 3.64–4.21 Å, 2 Sn at 3.85–4.20 Å, 5 K at 3.90–4.90 Å, 3 Ba at 4.21–4.89 Å
K ×4 at 0.4245 0.2858 0.8129; neighbours 4 Bi at 3.43–3.68 Å, 5 K at 3.90–5.03 Å, 3 Ba at 4.06–4.32 Å
K ×2 at 0.1496 0.0000 0.7945; neighbours 4 Bi at 3.51–3.69 Å, 6 K at 3.92–5.01 Å, 2 Ba at 4.31 Å
K ×4 at 0.5721 0.7115 0.3241; neighbours 4 Bi at 3.39–3.71 Å, 3 Ba at 4.01–4.27 Å, 5 K at 4.14–5.03 Å
K ×2 at 0.8526 0.0000 0.3575; neighbours 4 Bi at 3.48–3.71 Å, 6 K at 4.02–4.91 Å, 2 Ba at 4.05 Å
Ba ×2 at 0.5212 0.0000 0.6297; neighbours 6 Bi at 3.58–4.11 Å, 2 Sn at 3.78–4.11 Å, 6 K at 4.06–4.89 Å, 2 Ba at 4.20–4.23 Å
Ba ×4 at 0.2598 0.7741 0.1275; neighbours 6 Bi at 3.55–4.11 Å, 2 Sn at 3.75–4.28 Å, 6 K at 4.04–4.31 Å, 2 Ba at 5.07–5.12 Å
Ba ×2 at 0.4847 0.0000 0.1298; neighbours 6 Bi at 3.58–3.87 Å, 2 Sn at 3.71–4.34 Å, 4 K at 4.01–4.32 Å, 4 Ba at 4.20–5.07 Å
Sn ×2 at 0.3332 0.0000 0.5059; neighbours 4 Bi at 2.89–2.97 Å, 4 Ba at 3.78–4.34 Å, 2 K at 3.85 Å
Sn ×2 at 0.6654 0.0000 0.9982; neighbours 4 Bi at 2.90–2.94 Å, 4 Ba at 3.71–4.11 Å, 2 K at 4.20 Å
Bi ×4 at 0.5937 0.7842 0.8982; neighbours 1 Sn at 2.93 Å, 4 K at 3.44–3.67 Å, 3 Ba at 3.58–3.79 Å
Bi ×2 at 0.8100 0.0000 0.9202; neighbours 1 Sn at 2.90 Å, 5 K at 3.43–3.71 Å, 2 Ba at 3.69 Å
Bi ×4 at 0.4068 0.2085 0.3939; neighbours 1 Sn at 2.92 Å, 4 K at 3.41–3.94 Å, 3 Ba at 3.58–3.77 Å
Bi ×2 at 0.1940 0.0000 0.3778; neighbours 1 Sn at 2.89 Å, 5 K at 3.39–3.92 Å, 2 Ba at 3.55 Å
Bi ×2 at 0.3374 0.0000 0.8631; neighbours 1 Sn at 2.97 Å, 4 Ba at 3.58–4.11 Å, 5 K at 3.68–4.21 Å
Bi ×2 at 0.6619 0.0000 0.3513; neighbours 1 Sn at 2.94 Å, 4 Ba at 3.62–4.11 Å, 5 K at 3.65–3.71 Å
Volume 457.9 Å³ per formula unit, formation energy -176 kcal/mol

BaMgLaBiO6
Space group F-43m (No. 216), 40 atoms in the conventional cell
Cell: a = 8.138 Å
Ba ×4 at 0.0000 0.0000 0.0000; neighbours 12 O at 2.88 Å
La ×4 at 0.5000 0.5000 0.5000; neighbours 12 O at 2.88 Å
Mg ×4 at 0.2500 0.2500 0.7500; neighbours 6 O at 2.02 Å
Bi ×4 at 0.7500 0.2500 0.7500; neighbours 6 O at 2.05 Å
O ×24 at 0.0015 0.2500 0.7500; neighbours 1 Mg at 2.02 Å, 1 Bi at 2.05 Å, 2 La at 2.88 Å, 2 Ba at 2.88 Å
Volume 134.7 Å³ per formula unit, formation energy -583 kcal/mol
Same arrangement of atoms: NaSrCeNbO6, KPrDySbO6, SrSnVWO6, SrEuNbWO6